Relaxed crystal structures (computed, machine-learned potential, ±0.05 eV/atom)

LaPr3Al4O12
Space group R32 (No. 155), 60 atoms in the conventional cell
Cell: a = 5.317 Å, c = 25.857 Å
La ×3 at 0.3333 0.6667 0.1667; neighbours 12 O at 2.47–2.85 Å
Pr ×6 at 0.6667 0.3333 0.0830; neighbours 12 O at 2.43–2.88 Å
Pr ×3 at 0.0000 0.0000 0.0000; neighbours 12 O at 2.43–2.89 Å
Al ×6 at 0.6667 0.3333 0.2085; neighbours 6 O at 1.89 Å
Al ×6 at 0.3333 0.6667 0.0415; neighbours 6 O at 1.89 Å
O ×18 at 0.4582 0.4573 0.2504; neighbours 2 Al at 1.89 Å, 3 Pr at 2.43–2.88 Å, 1 La at 2.67 Å
O ×9 at 0.7977 0.6667 0.1667; neighbours 2 Al at 1.89 Å, 2 La at 2.47–2.85 Å, 2 Pr at 2.66 Å
O ×9 at 0.4571 0.0000 0.0000; neighbours 2 Al at 1.89 Å, 4 Pr at 2.43–2.89 Å
Volume 211.0 Å³ per formula unit, formation energy -3.722 eV/atom

K4CuH8P6O22
Space group P2_1/c (No. 14), 82 atoms in the conventional cell
Cell: a = 8.429 Å, b = 14.164 Å, c = 8.468 Å, β = 96.56 °
K ×4 at 0.5529 0.0954 0.3245; neighbours 9 O at 2.69–3.50 Å
K ×4 at 0.1675 0.2824 0.4953; neighbours 9 O at 2.70–3.52 Å
Cu ×2 at 0.0000 0.5000 0.0000; neighbours 6 O at 1.95–2.29 Å
P ×4 at 0.4975 0.3329 0.2402; neighbours 4 O at 1.48–1.61 Å
P ×4 at 0.8283 0.3249 0.1890; neighbours 4 O at 1.47–1.62 Å
P ×4 at 0.7317 0.4478 0.4355; neighbours 4 O at 1.48–1.61 Å
H ×4 at 0.1502 0.0719 0.2776; neighbours 1 O at 0.98 Å
H ×4 at 0.0013 0.1373 0.2922; neighbours 1 O at 0.98 Å
H ×4 at 0.2455 0.4230 0.1319; neighbours 1 O at 0.98 Å
H ×4 at 0.1693 0.4825 0.2605; neighbours 1 O at 0.99 Å
O ×4 at 0.3847 0.2612 0.2876; neighbours 1 P at 1.48 Å, 3 K at 2.70–2.97 Å
O ×4 at 0.4412 0.3996 0.1098; neighbours 1 P at 1.49 Å, 3 K at 2.69–3.52 Å
O ×4 at 0.6554 0.2777 0.2019; neighbours 2 P at 1.61 Å, 1 K at 2.95 Å
O ×4 at 0.8105 0.3926 0.0545; neighbours 1 P at 1.48 Å, 1 Cu at 2.29 Å, 1 K at 2.75 Å
O ×4 at 0.9492 0.2493 0.1991; neighbours 1 P at 1.47 Å, 2 K at 2.70–2.97 Å
O ×4 at 0.7699 0.4432 0.6098; neighbours 1 P at 1.48 Å, 1 K at 2.78 Å
O ×4 at 0.7243 0.5415 0.3554; neighbours 1 P at 1.49 Å, 2 K at 2.75–2.90 Å
O ×4 at 0.8543 0.3805 0.3569; neighbours 2 P at 1.60 Å, 1 K at 3.09 Å
O ×4 at 0.5654 0.3927 0.3946; neighbours 2 P at 1.61 Å, 1 K at 3.50 Å
O ×4 at 0.0788 0.0959 0.3527; neighbours 2 H at 0.98 Å, 1 Cu at 2.01 Å, 1 K at 2.97 Å
O ×4 at 0.1426 0.4404 0.1677; neighbours 2 H at 0.98 Å, 1 Cu at 1.95 Å, 2 K at 3.37–3.49 Å
Volume 502.2 Å³ per formula unit, formation energy -2.052 eV/atom

Pd3In
Space group I4/mmm (No. 139), 8 atoms in the conventional cell
Cell: a = 4.075 Å, c = 7.426 Å
In ×2 at 0.0000 0.0000 0.0000; neighbours 12 Pd at 2.76–2.88 Å
Pd ×4 at 0.0000 0.5000 0.2500; neighbours 8 Pd at 2.76–2.88 Å, 4 In at 2.76 Å
Pd ×2 at 0.5000 0.5000 0.0000; neighbours 8 Pd at 2.76 Å, 4 In at 2.88 Å
Volume 61.6 Å³ per formula unit, formation energy -0.559 eV/atom

Zn8H3B3O14
Space group R32 (No. 155), 84 atoms in the conventional cell
Cell: a = 8.117 Å, c = 17.585 Å
Zn ×6 at 0.3333 0.6667 0.0735; neighbours 4 O at 1.96–1.98 Å
Zn ×18 at 0.3556 0.4583 0.4148; neighbours 4 O at 1.93–1.97 Å
B ×9 at 0.3333 0.9639 0.1667; neighbours 3 O at 1.37 Å
H ×9 at 0.8066 0.4733 0.3333; neighbours 1 O at 0.95 Å
O ×9 at 0.0000 0.7430 0.0000; neighbours 1 H at 0.95 Å, 2 Zn at 1.93 Å
O ×6 at 0.3333 0.6667 0.3714; neighbours 4 Zn at 1.94–1.96 Å
O ×18 at 0.1682 0.4044 0.2222; neighbours 1 B at 1.37 Å, 2 Zn at 1.97 Å
O ×9 at 0.8011 0.6667 0.1667; neighbours 1 B at 1.38 Å, 2 Zn at 1.95 Å
Volume 334.4 Å³ per formula unit, formation energy -1.947 eV/atom

Li6VCl8
Space group Fm-3m (No. 225), 60 atoms in the conventional cell
Cell: a = 10.149 Å
Li ×24 at 0.7500 0.2500 0.5000; neighbours 6 Cl at 2.54 Å
V ×4 at 0.0000 0.5000 0.0000; neighbours 6 Cl at 2.47 Å
Cl ×24 at 0.0000 0.2562 0.0000; neighbours 1 V at 2.47 Å, 4 Li at 2.54 Å
Cl ×8 at 0.2500 0.2500 0.7500; neighbours 6 Li at 2.54 Å
Volume 261.4 Å³ per formula unit, formation energy -2.020 eV/atom

Na11Ti20O40
Space group C2 (No. 5), 142 atoms in the conventional cell
Cell: a = 11.030 Å, b = 2.980 Å, c = 49.258 Å, β = 92.32 °
Na ×4 at 0.6551 0.7444 0.6902; neighbours 6 O at 2.28–2.40 Å
Na ×4 at 0.3898 0.7491 0.2138; neighbours 6 O at 2.23–2.63 Å
Na ×4 at 0.4707 0.2545 0.0521; neighbours 6 O at 2.34–2.35 Å
Na ×4 at 0.4127 0.2571 0.1576; neighbours 6 O at 2.32–2.39 Å
Na ×4 at 0.4420 0.7558 0.1045; neighbours 6 O at 2.33–2.36 Å
Na ×2 at 0.5000 0.7544 0.0000; neighbours 6 O at 2.34–2.36 Å
Ti ×4 at 0.3960 0.7298 0.7158; neighbours 6 O at 1.95–2.08 Å, 1 Ti at 2.84 Å
Ti ×4 at 0.4107 0.2408 0.6621; neighbours 6 O at 1.91–2.04 Å
Ti ×4 at 0.4944 0.7443 0.6146; neighbours 6 O at 1.91–2.02 Å
Ti ×4 at 0.5775 0.2435 0.5659; neighbours 6 O at 1.89–2.01 Å
Ti ×4 at 0.7026 0.7439 0.5239; neighbours 6 O at 1.88–2.04 Å
Ti ×4 at 0.6324 0.2669 0.2345; neighbours 6 O at 1.98–2.09 Å, 1 Ti at 2.84 Å
Ti ×4 at 0.6496 0.7630 0.1818; neighbours 6 O at 2.02–2.06 Å
Ti ×4 at 0.6786 0.2536 0.1297; neighbours 6 O at 2.05–2.07 Å
Ti ×4 at 0.7062 0.7531 0.0782; neighbours 6 O at 2.06 Å
Ti ×4 at 0.7350 0.2557 0.0262; neighbours 6 O at 2.05 Å
O ×4 at 0.2927 0.2312 0.7275; neighbours 3 Ti at 1.97–2.02 Å, 1 Na at 2.34 Å
O ×4 at 0.3124 0.7409 0.6772; neighbours 3 Ti at 2.00–2.08 Å, 2 Na at 2.39 Å
O ×4 at 0.4935 0.2479 0.6999; neighbours 3 Ti at 1.97–2.05 Å, 2 Na at 2.38 Å
O ×4 at 0.3811 0.2429 0.6236; neighbours 3 Ti at 1.91–2.01 Å
O ×4 at 0.5257 0.7428 0.6529; neighbours 3 Ti at 1.91–2.02 Å, 1 Na at 2.28 Å
O ×4 at 0.4721 0.7436 0.5736; neighbours 3 Ti at 1.94–2.02 Å
O ×4 at 0.5986 0.2433 0.6067; neighbours 3 Ti at 1.93–2.01 Å
O ×4 at 0.5821 0.2438 0.5277; neighbours 3 Ti at 1.89–2.01 Å
O ×4 at 0.6974 0.7438 0.5620; neighbours 3 Ti at 1.88–2.01 Å
O ×4 at 0.6915 0.7439 0.4825; neighbours 3 Ti at 1.93–2.04 Å
O ×4 at 0.5293 0.7741 0.2477; neighbours 3 Ti at 1.95–2.01 Å, 1 Na at 2.23 Å
O ×4 at 0.5421 0.2574 0.1963; neighbours 3 Ti at 2.04–2.09 Å, 3 Na at 2.33–2.44 Å
O ×4 at 0.7328 0.7463 0.2190; neighbours 3 Ti at 1.98–2.07 Å, 2 Na at 2.30 Å
O ×4 at 0.5673 0.7525 0.1440; neighbours 3 Ti at 2.04–2.07 Å, 3 Na at 2.34–2.39 Å
O ×4 at 0.2593 0.7609 0.1680; neighbours 3 Ti at 2.05 Å, 3 Na at 2.32–2.63 Å
O ×4 at 0.5943 0.2551 0.0917; neighbours 3 Ti at 2.05 Å, 3 Na at 2.34–2.35 Å
O ×4 at 0.2901 0.2568 0.1165; neighbours 3 Ti at 2.05–2.07 Å, 3 Na at 2.33–2.39 Å
O ×4 at 0.6235 0.7558 0.0397; neighbours 3 Ti at 2.06 Å, 3 Na at 2.34 Å
O ×4 at 0.3175 0.7529 0.0643; neighbours 3 Ti at 2.05 Å, 3 Na at 2.35–2.36 Å
O ×4 at 0.6539 0.2545 0.9878; neighbours 3 Ti at 2.06 Å, 3 Na at 2.35 Å
Volume 808.7 Å³ per formula unit, formation energy -2.877 eV/atom

Relaxed crystal structures (±0.03 eV per atom)

Rb2LiPr2W4O16
Space group P1 (No. 1), 25 atoms in the conventional cell
Cell: a = 7.444 Å, b = 7.636 Å, c = 7.685 Å, α = 90.33 °, β = 116.77 °, γ = 116.70 °
Rb ×1 at 0.2522 0.1503 0.8542; neighbours 12 O at 2.67–3.65 Å
Rb ×1 at 0.7495 0.7949 0.2020; neighbours 13 O at 2.93–3.73 Å
Li ×1 at 0.2538 0.3737 0.6145; neighbours 4 O at 1.79–2.12 Å
Pr ×1 at 0.2482 0.7716 0.2293; neighbours 8 O at 2.32–2.81 Å
Pr ×1 at 0.7525 0.2403 0.7669; neighbours 8 O at 2.36–2.80 Å
W ×1 at 0.2921 0.3143 0.2854; neighbours 6 O at 1.82–2.15 Å
W ×1 at 0.7196 0.6927 0.6950; neighbours 6 O at 1.78–2.16 Å
W ×1 at 0.2213 0.7068 0.6894; neighbours 6 O at 1.79–2.10 Å
W ×1 at 0.7918 0.2957 0.3088; neighbours 6 O at 1.80–2.18 Å
O ×1 at 0.0469 0.2422 0.3538; neighbours 1 Li at 1.79 Å, 2 W at 1.97–2.00 Å, 2 Rb at 2.96–3.65 Å
O ×1 at 0.9338 0.7424 0.6188; neighbours 2 W at 1.82–2.10 Å, 2 Rb at 2.83–2.98 Å
O ×1 at 0.4473 0.6364 0.7587; neighbours 1 Li at 1.81 Å, 2 W at 1.85–2.16 Å, 2 Rb at 2.96–3.55 Å
O ×1 at 0.5647 0.3713 0.2603; neighbours 2 W at 1.91–1.98 Å, 2 Rb at 2.81–3.02 Å
O ×1 at 0.3613 0.9331 0.6174; neighbours 1 W at 1.81 Å, 2 Pr at 2.47–2.81 Å, 1 Rb at 3.04 Å
O ×1 at 0.6446 0.0730 0.3837; neighbours 1 W at 1.82 Å, 2 Pr at 2.47–2.80 Å, 1 Rb at 3.08 Å
O ×1 at 0.1495 0.3949 0.0672; neighbours 1 W at 1.82 Å, 2 Pr at 2.48–2.76 Å, 2 Rb at 3.02–3.73 Å
O ×1 at 0.8599 0.6158 0.9201; neighbours 1 W at 1.83 Å, 2 Pr at 2.47–2.70 Å, 1 Rb at 3.13 Å
O ×1 at 0.4772 0.6347 0.4212; neighbours 2 W at 1.93–2.15 Å, 1 Pr at 2.35 Å, 1 Rb at 3.05 Å
O ×1 at 0.5035 0.3692 0.5868; neighbours 1 Li at 1.98 Å, 2 W at 2.03–2.14 Å, 1 Pr at 2.38 Å, 1 Rb at 3.35 Å
O ×1 at 0.0278 0.5861 0.3760; neighbours 2 W at 1.98–2.09 Å, 1 Pr at 2.36 Å, 1 Rb at 3.02 Å
O ×1 at 0.0006 0.4144 0.6361; neighbours 2 W at 1.98–2.18 Å, 1 Li at 2.12 Å, 1 Pr at 2.38 Å, 1 Rb at 3.32 Å
O ×1 at 0.1882 0.0455 0.2071; neighbours 1 W at 1.82 Å, 1 Pr at 2.32 Å, 2 Rb at 2.93–3.01 Å
O ×1 at 0.8089 0.9500 0.7851; neighbours 1 W at 1.78 Å, 1 Pr at 2.43 Å, 2 Rb at 2.72–3.57 Å
O ×1 at 0.3054 0.8005 0.9434; neighbours 1 W at 1.79 Å, 1 Pr at 2.41 Å, 2 Rb at 2.91–3.02 Å
O ×1 at 0.6912 0.2251 0.0436; neighbours 1 W at 1.80 Å, 1 Pr at 2.36 Å, 2 Rb at 2.67–3.65 Å
Volume 336.4 Å³ per formula unit, formation energy −65.17 eV per formula unit

LiPr2RuO6
Space group P2_1/c (No. 14), 20 atoms in the conventional cell
Cell: a = 5.405 Å, b = 5.694 Å, c = 9.345 Å, β = 124.95 °
Li ×2 at 0.0000 0.5000 0.5000; neighbours 6 O at 2.02–2.13 Å
Pr ×4 at 0.2353 0.0651 0.7492; neighbours 9 O at 2.35–3.16 Å
Ru ×2 at 0.5000 0.5000 0.0000; neighbours 6 O at 1.94–1.96 Å
O ×4 at 0.3456 0.4726 0.7551; neighbours 1 Ru at 1.94 Å, 1 Li at 2.02 Å, 3 Pr at 2.35–3.16 Å
O ×4 at 0.1602 0.3125 0.9546; neighbours 1 Ru at 1.95 Å, 1 Li at 2.13 Å, 3 Pr at 2.37–2.64 Å
O ×4 at 0.2668 0.7884 0.9510; neighbours 1 Ru at 1.96 Å, 1 Li at 2.12 Å, 3 Pr at 2.39–2.67 Å
Volume 117.9 Å³ per formula unit, formation energy −26.64 eV per formula unit

LiSrPrTeO6
Space group Cm (No. 8), 20 atoms in the conventional cell
Cell: a = 9.606 Å, b = 5.507 Å, c = 5.606 Å, β = 125.34 °
Sr ×2 at 0.2500 0.5000 0.7533; neighbours 12 O at 2.45–3.16 Å
Li ×2 at 0.9985 0.0000 0.4966; neighbours 6 O at 2.07–2.14 Å
Pr ×2 at 0.7511 0.5000 0.2403; neighbours 12 O at 2.37–3.24 Å
Te ×2 at 0.5008 0.0000 0.0013; neighbours 6 O at 1.90–1.92 Å
O ×2 at 0.7382 0.0000 0.3052; neighbours 1 Te at 1.90 Å, 1 Li at 2.07 Å, 2 Sr at 2.45–3.16 Å, 2 Pr at 2.79 Å
O ×4 at 0.9566 0.7355 0.2001; neighbours 1 Te at 1.91 Å, 1 Li at 2.07 Å, 2 Pr at 2.48–3.07 Å, 2 Sr at 2.57–3.02 Å
O ×4 at 0.0418 0.7498 0.8133; neighbours 1 Te at 1.91 Å, 1 Li at 2.09 Å, 2 Pr at 2.47–3.10 Å, 2 Sr at 2.61–2.96 Å
O ×2 at 0.2646 0.0000 0.6765; neighbours 1 Te at 1.92 Å, 1 Li at 2.14 Å, 2 Pr at 2.37–3.24 Å, 2 Sr at 2.80 Å
Volume 121.0 Å³ per formula unit, formation energy −26.04 eV per formula unit

LiPrW2O8
Space group P-1 (No. 2), 24 atoms in the conventional cell
Cell: a = 7.054 Å, b = 7.324 Å, c = 7.455 Å, α = 114.33 °, β = 115.61 °, γ = 91.05 °
Li ×2 at 0.2597 0.6752 0.0106; neighbours 4 O at 1.92–2.34 Å
Pr ×2 at 0.1799 0.2855 0.4559; neighbours 8 O at 2.38–2.55 Å
W ×2 at 0.2563 0.2952 0.0265; neighbours 6 O at 1.78–2.15 Å
W ×2 at 0.6442 0.1025 0.2866; neighbours 6 O at 1.75–2.28 Å
O ×2 at 0.0369 0.3039 0.0883; neighbours 1 W at 1.79 Å, 1 Li at 1.93 Å, 1 Pr at 2.54 Å
O ×2 at 0.1810 0.3649 0.8067; neighbours 1 W at 1.78 Å, 1 Li at 2.04 Å, 1 Pr at 2.43 Å
O ×2 at 0.5557 0.4634 0.7496; neighbours 1 W at 1.80 Å, 1 Li at 2.34 Å, 1 Pr at 2.45 Å
O ×2 at 0.6178 0.8306 0.7431; neighbours 2 W at 1.86–2.15 Å, 1 Pr at 2.41 Å
O ×2 at 0.4836 0.8262 0.0093; neighbours 1 Li at 1.92 Å, 3 W at 2.02–2.28 Å
O ×2 at 0.1364 0.9905 0.8013; neighbours 2 W at 1.96–2.03 Å, 1 Pr at 2.38 Å
O ×2 at 0.2942 0.9882 0.5160; neighbours 1 W at 1.75 Å, 1 Pr at 2.48 Å
O ×2 at 0.1790 0.6426 0.5623; neighbours 1 W at 1.81 Å, 2 Pr at 2.40–2.55 Å
Volume 153.6 Å³ per formula unit, formation energy −32.26 eV per formula unit

Mg2MPr in Fm-3m (No. 225): M = La, Sm, Ho, Er, Tm and Lu (±1.2 kcal/mol per atom)

Mg2LaPr: a 7.822 Å; formation energy −11 kcal/mol. Mg2SmPr: a 7.695 Å; formation energy −11 kcal/mol. Mg2HoPr: a 7.620 Å; formation energy −10 kcal/mol. Mg2ErPr: a 7.610 Å; formation energy −10 kcal/mol. Mg2TmPr: a 7.606 Å; formation energy −9 kcal/mol. Mg2LuPr: a 7.576 Å; formation energy −9 kcal/mol.

Crystal structures of MgPr2 (±1.9 kJ/mol)

a) Cmcm, 91.9 Å³ per formula unit, relative energy 0.0 kJ/mol; a = 3.778 Å, b = 17.403 Å, c = 5.589 Å
   Pr (0.000, 0.912, 0.750): 6 Mg at 3.33–3.39 Å, 8 Pr at 3.71–4.15 Å
   Pr (0.500, 0.728, 0.750): 2 Mg at 3.35 Å, 10 Pr at 3.46–3.78 Å
   Mg (0.000, 0.569, 0.750): 8 Pr at 3.33–3.39 Å

b) I4/mmm, 92.1 Å³ per formula unit, relative energy 2.9 kJ/mol; a = 3.781 Å, c = 12.883 Å
   Pr (0.000, 0.000, 0.157): 4 Mg at 3.35 Å, 9 Pr at 3.60–4.03 Å
   Mg (0.500, 0.500, 0.000): 8 Pr at 3.35 Å